BaTi2O5 polymorphs (calculated, machine-learned potential, ±5 kJ/mol)

1) C2, 100.5 Å³ per formula unit, energy above the lowest 0.0 kJ/mol
   Ba: 12 O at 2.67–3.26 Å
   Ti: 6 O at 1.72–2.46 Å, 0 to 1 Ti at 2.89 Å
   O: 1 to 4 Ti at 1.72–2.46 Å, 0 to 4 Ba at 2.67–3.26 Å
2) P-1, 100.5 Å³ per formula unit, energy above the lowest 0.3 kJ/mol
   Ba: 12 O at 2.68–3.25 Å
   Ti: 6 O at 1.72–2.46 Å, 0 to 1 Ti at 2.89 Å
   O: 1 to 4 Ti at 1.72–2.46 Å, 0 to 4 Ba at 2.68–3.25 Å
3) Pnma, 108.5 Å³ per formula unit, energy above the lowest 3.1 kJ/mol
   Ba: 10 O at 2.71–3.60 Å
   Ti: 5 to 6 O at 1.73–2.33 Å
   O: 1 to 3 Ti at 1.73–2.33 Å, 1 to 3 Ba at 2.71–3.60 Å

Ba2MgTi2S6 polymorphs (±1.7 kcal/mol)

a) C2/m, 252.8 Å³ per formula unit, relative energy 7.2 kcal/mol
   Ba: 8 S at 3.10–3.59 Å
   Mg: 4 S at 2.44 Å
   Ti: 6 S at 2.44–2.57 Å
   S: 2 Ti at 2.44–2.57 Å, 2 to 4 Ba at 3.10–3.59 Å, 0 to 1 Mg at 2.44 Å

b) Cm, 247.5 Å³ per formula unit, relative energy 0.0 kcal/mol
   Ba: 9 S at 2.95–3.62 Å
   Mg: 5 S at 2.42–2.72 Å
   Ti: 6 S at 2.37–2.61 Å, 1 Ti at 2.77 Å
   S: 0 to 1 Mg at 2.42–2.72 Å, 2 Ti at 2.37–2.61 Å, 3 Ba at 2.95–3.62 Å

c) R3, 251.3 Å³ per formula unit, relative energy 2.4 kcal/mol
   Ba: 9 S at 3.03–4.00 Å
   Mg: 6 S at 2.53–2.63 Å
   Ti: 6 S at 2.42–2.64 Å, 1 Ti at 2.82 Å
   S: 2 Ti at 2.42–2.64 Å, 1 Mg at 2.53–2.63 Å, 3 Ba at 3.03–4.00 Å

Ba3MgTi2O7 polymorphs (±2 kcal/mol)

a) Cm, 226.3 Å³ per formula unit, relative energy 35.2 kcal/mol; a = 20.363 Å, b = 3.939 Å, c = 5.807 Å, β = 103.7 °
   Ba: 6 O at 2.51–3.42 Å
   Mg: 4 O at 1.96–1.98 Å
   Ti: 5 O at 1.77–2.57 Å
   O: 1 to 2 Ti at 1.77–2.57 Å, 1 to 3 Ba at 2.51–3.42 Å, 0 to 2 Mg at 1.96–1.98 Å
b) Pmm2, 193.8 Å³ per formula unit, relative energy 0.0 kcal/mol; a = 3.955 Å, b = 3.985 Å, c = 12.295 Å
   Ba: 6 to 12 O at 2.74–2.98 Å
   Mg: 3 O at 2.00 Å
   Ti: 5 to 6 O at 1.85–2.15 Å
   O: 0 to 2 Ti at 1.85–2.15 Å, 0 to 2 Mg at 2.00 Å, 4 Ba at 2.74–2.98 Å
c) P1, 218.0 Å³ per formula unit, relative energy 14.0 kcal/mol; a = 3.908 Å, b = 3.908 Å, c = 14.273 Å, α = 89.2 °, β = 89.2 °, γ = 90.0 °
   Ba: 5 to 12 O at 2.52–3.38 Å
   Mg: 4 O at 2.09 Å
   Ti: 5 to 6 O at 1.83–2.42 Å
   O: 2 to 5 Ba at 2.52–3.38 Å, 0 to 2 Ti at 1.83–2.42 Å, 0 to 2 Mg at 2.09 Å

Relaxed crystal structure (±0.03 eV/atom)

### Ba3MgTi2O7
Space group P1 (No. 1), 13 atoms in the conventional cell
Cell: a = 3.908 Å, b = 3.908 Å, c = 14.273 Å, α = 89.23 °, β = 89.20 °, γ = 89.97 °
Ba ×1; neighbours 5 O at 2.72–3.09 Å
Ba ×1; neighbours 12 O at 2.70–3.38 Å
Ba ×1; neighbours 9 O at 2.52–2.88 Å
Mg ×1; neighbours 4 O at 2.09 Å
Ti ×1; neighbours 5 O at 1.84–2.04 Å
Ti ×1; neighbours 6 O at 1.83–2.42 Å
O ×1; neighbours 5 Ba at 2.52–2.90 Å
O ×1; neighbours 2 Ti at 2.04 Å, 2 Mg at 2.09 Å, 2 Ba at 3.37 Å
O ×1; neighbours 2 Ti at 1.97 Å, 4 Ba at 2.70–2.88 Å
O ×1; neighbours 2 Ti at 1.97 Å, 4 Ba at 2.70–2.88 Å
O ×1; neighbours 2 Ti at 2.04 Å, 2 Mg at 2.09 Å, 2 Ba at 3.37 Å
O ×1; neighbours 2 Ti at 1.84–2.42 Å, 4 Ba at 2.78 Å
O ×1; neighbours 1 Ti at 1.83 Å, 5 Ba at 2.76–3.09 Å
Volume 218.0 Å³ per formula unit, formation energy -2.980 eV/atom